Crystal structure (computed, from a machine-learned potential, ±0.03 eV/atom)

Ca3Co2Rh2O12
Space group P1 (No. 1), 19 atoms in the conventional cell
Cell: a = 6.344 Å, b = 6.470 Å, c = 6.593 Å, α = 89.42 °, β = 89.68 °, γ = 73.52 °
Ca ×1 at 0.4127 0.9219 0.2696; neighbours 6 O at 2.28–2.41 Å
Ca ×1 at 0.6806 0.6447 0.8821; neighbours 8 O at 2.31–2.93 Å
Ca ×1 at 0.1765 0.2711 0.7192; neighbours 8 O at 2.35–2.84 Å
Co ×1 at 0.8584 0.3296 0.2540; neighbours 4 O at 1.80–1.82 Å
Co ×1 at 0.2267 0.7324 0.7342; neighbours 6 O at 1.80–1.93 Å, 2 Rh at 2.61 Å
Rh ×1 at 0.9541 0.9907 0.9796; neighbours 6 O at 1.80–2.05 Å, 1 Co at 2.61 Å
Rh ×1 at 0.5069 0.4668 0.4973; neighbours 6 O at 1.82–2.03 Å, 1 Co at 2.62 Å
O ×1 at 0.9992 0.9893 0.6973; neighbours 1 Co at 1.88 Å, 1 Rh at 1.88 Å, 1 Ca at 2.40 Å
O ×1 at 0.6053 0.5472 0.2217; neighbours 1 Co at 1.82 Å, 1 Rh at 2.03 Å, 2 Ca at 2.40 Å
O ×1 at 0.9156 0.3077 0.9838; neighbours 1 Co at 1.81 Å, 1 Rh at 2.00 Å, 2 Ca at 2.36 Å
O ×1 at 0.2869 0.9181 0.9394; neighbours 1 Co at 1.93 Å, 1 Rh at 2.05 Å, 3 Ca at 2.33–2.65 Å
O ×1 at 0.8345 0.3862 0.5205; neighbours 1 Co at 1.80 Å, 1 Rh at 2.00 Å, 2 Ca at 2.46–2.93 Å
O ×1 at 0.4754 0.7692 0.5865; neighbours 1 Co at 1.92 Å, 1 Rh at 2.00 Å, 2 Ca at 2.29–2.35 Å
O ×1 at 0.6811 0.9781 0.0440; neighbours 1 Rh at 1.80 Å, 2 Ca at 2.36–2.42 Å
O ×1 at 0.4350 0.4588 0.7870; neighbours 1 Co at 1.91 Å, 1 Rh at 1.96 Å, 2 Ca at 2.31–2.35 Å
O ×1 at 0.0272 0.0541 0.2635; neighbours 1 Co at 1.80 Å, 1 Rh at 2.00 Å, 1 Ca at 2.35 Å
O ×1 at 0.0362 0.6750 0.9181; neighbours 1 Co at 1.82 Å, 1 Rh at 2.00 Å, 2 Ca at 2.33–2.84 Å
O ×1 at 0.4539 0.2102 0.4455; neighbours 1 Rh at 1.82 Å, 2 Ca at 2.28–2.47 Å
O ×1 at 0.1834 0.5984 0.5068; neighbours 1 Co at 1.80 Å, 1 Rh at 1.99 Å, 1 Ca at 2.54 Å
Volume 259.5 Å³ per formula unit, formation energy -1.407 eV/atom